Crystal structures of DyGaO3 (computed, ±3 kJ/mol)

a) P6_3cm, 61.2 Å³ per formula unit, energy above the lowest 12.6 kJ/mol; a = 6.040 Å, c = 11.616 Å
   Dy (0.667, 0.333, 0.731): 7 O at 2.26–2.51 Å
   Dy (0.000, 0.000, 0.771): 7 O at 2.27–2.38 Å
   Ga (0.666, 0.666, 0.997): 5 O at 1.88–2.03 Å
   O (0.693, 0.693, 0.159): 1 Ga at 1.89 Å, 3 Dy at 2.26 Å
   O (0.641, 0.641, 0.836): 1 Ga at 1.88 Å, 3 Dy at 2.29 Å
   O (0.667, 0.333, 0.514): 3 Ga at 2.02 Å, 1 Dy at 2.51 Å
   O (0.000, 0.000, 0.976): 3 Ga at 2.03 Å, 1 Dy at 2.38 Å
b) Pnma, 54.5 Å³ per formula unit, energy above the lowest 0.0 kJ/mol; a = 5.520 Å, b = 7.524 Å, c = 5.254 Å
   Dy (0.565, 0.750, 0.483): 9 O at 2.24–3.13 Å
   Ga (0.000, 0.000, 0.500): 6 O at 1.97–2.00 Å
   O (0.034, 0.250, 0.397): 2 Ga at 1.97 Å, 3 Dy at 2.24–3.13 Å
   O (0.197, 0.053, 0.805): 2 Ga at 1.98–2.00 Å, 3 Dy at 2.27–2.64 Å

* * *

Crystal structures of DyH9C5N2O8 (±16 kJ/mol)

a) C2, 243.9 Å³ per formula unit, relative energy 12.9 kJ/mol
   Dy: 8 O at 2.31–2.41 Å
   H: 0 to 1 N at 1.01 Å, 0 to 1 C at 1.09 Å
   C: 1 H at 1.09 Å, 1 to 2 O at 1.24–1.26 Å, 0 to 1 N at 1.31 Å
   N: 2 H at 1.01 Å, 1 C at 1.31 Å
   O: 1 C at 1.24–1.26 Å, 1 Dy at 2.31–2.41 Å

b) C222_1, 257.3 Å³ per formula unit, relative energy 0.0 kJ/mol
   Dy: 8 O at 2.29–2.40 Å
   H: 0 to 1 C at 1.09 Å, 0 to 1 N at 1.02 Å
   C: 1 H at 1.09 Å, 0 to 2 O at 1.25 Å, 0 to 2 N at 1.31 Å
   N: 2 H at 1.02 Å, 1 C at 1.31 Å
   O: 1 C at 1.25 Å, 1 Dy at 2.29–2.40 Å

* * *

Crystal structures of DyI3O9 (±7 meV/atom)

A) P2_1/c, 190.9 Å³ per formula unit, relative energy 0 meV/atom; a = 8.684 Å, b = 5.913 Å, c = 16.377 Å, β = 114.7 °
   Dy: 9 O at 2.30–3.07 Å
   I: 3 to 4 O at 1.80–2.37 Å
   O: 1 to 2 I at 1.80–2.37 Å, 0 to 2 Dy at 2.30–3.07 Å

B) P2_1/c, 195.1 Å³ per formula unit, relative energy 8 meV/atom; a = 7.053 Å, b = 8.444 Å, c = 13.286 Å, β = 99.6 °
   Dy: 8 O at 2.24–2.53 Å
   I: 3 O at 1.78–1.82 Å
   O: 1 I at 1.78–1.82 Å, 0 to 1 Dy at 2.24–2.53 Å

* * *

Crystal structures of DyIr2B2 (±0.8 kcal/mol)

a) Fddd, 71.8 Å³ per formula unit, energy above the lowest 0.0 kcal/mol; a = 5.753 Å, b = 9.218 Å, c = 10.829 Å; origin choice 2
   Dy (0.875, 0.375, 0.875): 10 B at 2.94–3.33 Å, 10 Ir at 3.03–4.04 Å, 4 Dy at 3.84 Å
   B (0.875, 0.693, 0.875): 4 Ir at 2.06–2.16 Å, 5 Dy at 2.94–3.33 Å
   Ir (0.875, 0.875, 0.002): 4 B at 2.06–2.16 Å, 3 Ir at 2.72–2.74 Å, 5 Dy at 3.03–4.04 Å

b) I4_1/amd, 70.3 Å³ per formula unit, energy above the lowest 39.3 kcal/mol; a = 6.409 Å, c = 13.690 Å; origin choice 2
   Dy (0.500, 0.000, 0.000): 4 B at 2.79 Å, 8 Ir at 2.98–3.47 Å, 6 Dy at 3.20–4.10 Å
   B (0.146, 0.250, 0.985): 1 B at 1.87 Å, 5 Ir at 2.13–2.35 Å, 2 Dy at 2.79 Å
   Ir (0.000, 0.539, 0.905): 5 B at 2.13–2.35 Å, 4 Ir at 2.66–2.75 Å, 4 Dy at 2.98–3.47 Å